## Crystal structures (calculated, ±0.05 eV per atom)

Li2CoSb
Space group Fm-3m (No. 225), 16 atoms in the conventional cell
Cell: a = 6.224 Å
Li ×8; neighbours 4 Sb at 2.70 Å, 4 Co at 2.70 Å, 6 Li at 3.11 Å
Co ×4; neighbours 8 Li at 2.70 Å, 6 Sb at 3.11 Å
Sb ×4; neighbours 8 Li at 2.70 Å, 6 Co at 3.11 Å
Volume 60.3 Å³ per formula unit, formation energy -0.62 eV per formula unit

---

LiCo2Si
Space group Fm-3m (No. 225), 16 atoms in the conventional cell
Cell: a = 5.470 Å
Li ×4; neighbours 8 Co at 2.37 Å, 6 Si at 2.74 Å
Co ×8; neighbours 4 Si at 2.37 Å, 4 Li at 2.37 Å, 6 Co at 2.74 Å
Si ×4; neighbours 8 Co at 2.37 Å, 6 Li at 2.74 Å
Volume 40.9 Å³ per formula unit, formation energy -1.44 eV per formula unit

---

Lu2Co17
Space group P6_3/mmc (No. 194), 38 atoms in the conventional cell
Cell: a = 8.231 Å, c = 8.041 Å
Lu ×2; neighbours 18 Co at 2.90–3.22 Å, 2 Lu at 4.02 Å
Lu ×2; neighbours 20 Co at 2.86–3.11 Å
Co ×4; neighbours 13 Co at 2.31–2.66 Å, 1 Lu at 2.86 Å
Co ×6; neighbours 10 Co at 2.38–2.52 Å, 2 Lu at 3.11 Å
Co ×12; neighbours 11 Co at 2.34–3.43 Å, 2 Lu at 2.90–2.96 Å
Co ×12; neighbours 9 Co at 2.39–2.60 Å, 3 Lu at 2.99–3.22 Å
Volume 235.9 Å³ per formula unit, formation energy -1.96 eV per formula unit

---

Lu4Co3
Space group P-3 (No. 147), 21 atoms in the conventional cell
Cell: a = 11.002 Å, c = 4.003 Å
Lu ×6; neighbours 7 Co at 2.82–2.96 Å, 10 Lu at 3.40–4.00 Å
Lu ×6; neighbours 5 Co at 2.74–3.97 Å, 12 Lu at 3.28–4.51 Å
Co ×2; neighbours 3 Co at 2.29 Å, 6 Lu at 2.82 Å
Co ×6; neighbours 1 Co at 2.29 Å, 8 Lu at 2.74–2.96 Å
Co ×1; neighbours 12 Lu at 2.79–3.97 Å
Volume 139.9 Å³ per formula unit, formation energy -1.39 eV per formula unit

---

Lu4Co
Space group Fd-3m (No. 227), 40 atoms in the conventional cell
Cell: a = 10.322 Å
Lu ×32; neighbours 1 Co at 2.45 Å, 12 Lu at 3.30–4.00 Å
Co ×8; neighbours 4 Lu at 2.45 Å
Volume 137.5 Å³ per formula unit, formation energy 2.14 eV per formula unit

---

MgCo4Lu4O12
Space group P1 (No. 1), 21 atoms in the conventional cell
Cell: a = 5.193 Å, b = 5.663 Å, c = 7.686 Å, α = 89.57 °, β = 89.59 °, γ = 88.07 °
Lu ×1; neighbours 8 O at 2.19–3.13 Å
Lu ×1; neighbours 8 O at 2.16–3.16 Å
Lu ×1; neighbours 9 O at 2.20–3.16 Å
Lu ×1; neighbours 8 O at 2.17–3.15 Å
Mg ×1; neighbours 4 O at 1.86–2.04 Å
Co ×1; neighbours 6 O at 1.93–1.99 Å
Co ×1; neighbours 4 O at 1.85–2.07 Å
Co ×1; neighbours 6 O at 1.91–1.96 Å
Co ×1; neighbours 6 O at 2.03–2.35 Å
O ×1; neighbours 2 Co at 1.93–2.03 Å, 3 Lu at 2.20–2.49 Å
O ×1; neighbours 2 Co at 1.91–1.94 Å, 3 Lu at 2.17–3.12 Å
O ×1; neighbours 1 Mg at 1.86 Å, 1 Co at 1.91 Å, 3 Lu at 2.29–3.15 Å
O ×1; neighbours 1 Mg at 1.89 Å, 1 Co at 1.95 Å, 2 Lu at 2.22–2.35 Å
O ×1; neighbours 2 Co at 1.99–2.12 Å, 3 Lu at 2.26–2.42 Å
O ×1; neighbours 1 Mg at 1.90 Å, 1 Co at 1.93 Å, 3 Lu at 2.16–3.13 Å
O ×1; neighbours 2 Co at 1.89–1.95 Å, 3 Lu at 2.26–3.16 Å
O ×1; neighbours 2 Co at 1.98–2.11 Å, 3 Lu at 2.25–2.42 Å
O ×1; neighbours 2 Co at 1.93–2.03 Å, 3 Lu at 2.19–2.51 Å
O ×1; neighbours 3 Co at 1.96–2.30 Å, 2 Lu at 2.24–2.34 Å
O ×1; neighbours 2 Co at 1.96–2.35 Å, 1 Mg at 2.04 Å, 2 Lu at 2.24–2.33 Å
O ×1; neighbours 2 Co at 1.85–1.91 Å, 3 Lu at 2.29–3.16 Å
Volume 225.9 Å³ per formula unit, formation energy -54.19 eV per formula unit